## Relaxed crystal structures (calculated, ±0.05 eV/atom)

Tl3Cr2P3S12
Space group P2_1/c (No. 14), 80 atoms in the conventional cell
Cell: a = 9.280 Å, b = 11.599 Å, c = 19.090 Å, β = 110.13 °
Tl ×4 at 0.6568 0.4206 0.0779; neighbours 5 S at 3.05–3.38 Å
Tl ×4 at 0.7107 0.4025 0.4359; neighbours 6 S at 3.22–3.54 Å
Tl ×4 at 0.2064 0.6651 0.1962; neighbours 6 S at 3.05–3.45 Å
Cr ×4 at 0.7981 0.7757 0.4142; neighbours 6 S at 2.38–2.46 Å
Cr ×4 at 0.7874 0.7805 0.2283; neighbours 6 S at 2.39–2.47 Å
P ×4 at 0.7810 0.7574 0.0698; neighbours 4 S at 2.03–2.05 Å
P ×4 at 0.5373 0.8884 0.2827; neighbours 4 S at 1.98–2.11 Å
P ×4 at 0.0556 0.6749 0.3612; neighbours 4 S at 1.98–2.11 Å
S ×4 at 0.9119 0.6415 0.0369; neighbours 1 P at 2.05 Å, 1 Cr at 2.41 Å, 1 Tl at 3.33 Å
S ×4 at 0.6163 0.7167 0.2929; neighbours 1 P at 2.11 Å, 2 Cr at 2.44 Å
S ×4 at 0.7178 0.1623 0.1010; neighbours 1 P at 1.98 Å, 2 Tl at 3.05–3.22 Å
S ×4 at 0.6519 0.9509 0.3876; neighbours 1 P at 2.05 Å, 1 Cr at 2.40 Å, 2 Tl at 3.17–3.45 Å
S ×4 at 0.6276 0.9504 0.2066; neighbours 1 P at 2.04 Å, 1 Cr at 2.41 Å, 2 Tl at 3.17–3.42 Å
S ×4 at 0.9578 0.6087 0.4334; neighbours 1 P at 2.04 Å, 1 Cr at 2.39 Å, 2 Tl at 3.23–3.32 Å
S ×4 at 0.9696 0.8449 0.3496; neighbours 1 P at 2.11 Å, 2 Cr at 2.46 Å, 1 Tl at 3.38 Å
S ×4 at 0.9150 0.8635 0.1505; neighbours 1 P at 2.03 Å, 1 Cr at 2.40 Å, 1 Tl at 3.43 Å
S ×4 at 0.6869 0.4135 0.2467; neighbours 1 P at 1.98 Å, 3 Tl at 3.12–3.54 Å
S ×4 at 0.6334 0.6867 0.1163; neighbours 1 P at 2.04 Å, 1 Cr at 2.39 Å, 1 Tl at 3.20 Å
S ×4 at 0.6524 0.6664 0.4720; neighbours 1 P at 2.04 Å, 1 Cr at 2.38 Å, 1 Tl at 3.22 Å
S ×4 at 0.9492 0.6123 0.2564; neighbours 1 P at 2.04 Å, 1 Cr at 2.41 Å, 1 Tl at 3.05 Å
Volume 482.3 Å³ per formula unit, formation energy −0.541 eV/atom

---

Li3Mn2O5
Space group C2/m (No. 12), 40 atoms in the conventional cell
Cell: a = 5.433 Å, b = 2.798 Å, c = 23.517 Å, β = 90.08 °
Li ×4 at 0.3843 0.0000 0.0865; neighbours 5 O at 1.98–2.14 Å
Li ×4 at 0.0608 0.0000 0.7054; neighbours 6 O at 2.07–2.36 Å
Li ×2 at 0.5000 0.0000 0.5000; neighbours 6 O at 2.08–2.27 Å
Li ×2 at 0.0000 0.0000 0.0000; neighbours 6 O at 1.94–2.04 Å
Mn ×4 at 0.1475 0.5000 0.1940; neighbours 6 O at 1.91–2.32 Å, 2 Mn at 2.80 Å
Mn ×4 at 0.2854 0.5000 0.6020; neighbours 6 O at 1.92–2.30 Å, 2 Mn at 2.80 Å
O ×4 at 0.0057 0.0000 0.1494; neighbours 3 Mn at 1.91–2.21 Å, 2 Li at 2.14 Å
O ×4 at 0.3023 0.0000 0.9565; neighbours 6 Li at 1.94–2.04 Å
O ×4 at 0.2253 0.5000 0.7580; neighbours 3 Mn at 1.93–2.32 Å, 3 Li at 2.07–2.20 Å
O ×4 at 0.1552 0.0000 0.5548; neighbours 3 Mn at 1.92–2.30 Å, 3 Li at 2.08–2.27 Å
O ×4 at 0.0812 0.5000 0.3516; neighbours 3 Mn at 1.92–2.27 Å, 3 Li at 2.09–2.36 Å
Volume 89.4 Å³ per formula unit, formation energy −1.980 eV/atom

---

K2Be2Si6O15
Space group Cmc2_1 (No. 36), 100 atoms in the conventional cell
Cell: a = 7.437 Å, b = 15.463 Å, c = 11.406 Å
K ×4 at 0.5000 0.0967 0.6008; neighbours 9 O at 2.65–3.53 Å
K ×4 at 0.0000 0.2573 0.3792; neighbours 9 O at 2.68–3.21 Å
Be ×8 at 0.6538 0.3821 0.2443; neighbours 4 O at 1.57–1.67 Å
Si ×4 at 0.0000 0.1491 0.9825; neighbours 4 O at 1.59–1.63 Å
Si ×4 at 0.0000 0.0471 0.5204; neighbours 4 O at 1.59–1.63 Å
Si ×8 at 0.7935 0.4439 0.8265; neighbours 4 O at 1.57–1.64 Å
Si ×8 at 0.7883 0.2888 0.6509; neighbours 4 O at 1.58–1.64 Å
O ×4 at 0.5000 0.4449 0.5424; neighbours 2 Si at 1.60 Å
O ×4 at 0.0000 0.4243 0.8665; neighbours 2 Si at 1.63 Å, 1 K at 2.69 Å
O ×8 at 0.2316 0.2999 0.2088; neighbours 1 Si at 1.58 Å, 1 Be at 1.58 Å, 2 K at 2.65–2.68 Å
O ×8 at 0.7263 0.0375 0.7746; neighbours 1 Be at 1.57 Å, 1 Si at 1.57 Å, 1 K at 2.76 Å
O ×8 at 0.8196 0.1991 0.0266; neighbours 2 Si at 1.63 Å, 2 K at 2.99–3.53 Å
O ×8 at 0.8220 0.0747 0.4462; neighbours 2 Si at 1.63 Å, 2 K at 2.99–3.21 Å
O ×4 at 0.5000 0.3570 0.3433; neighbours 1 Si at 1.59 Å, 2 Be at 1.65 Å
O ×8 at 0.7663 0.1321 0.2365; neighbours 2 Si at 1.62 Å, 1 K at 3.07 Å
O ×4 at 0.5000 0.4024 0.1418; neighbours 1 Si at 1.59 Å, 2 Be at 1.67 Å
O ×4 at 0.0000 0.2965 0.6150; neighbours 2 Si at 1.63 Å, 1 K at 2.76 Å
Volume 327.9 Å³ per formula unit, formation energy −3.104 eV/atom

---

LaFe2Al8
Space group Pbam (No. 55), 44 atoms in the conventional cell
Cell: a = 12.511 Å, b = 14.405 Å, c = 4.046 Å
La ×4 at 0.3396 0.1816 0.5000; neighbours 15 Al at 3.17–3.95 Å, 5 Fe at 3.97–4.08 Å, 2 La at 4.05 Å
Al ×2 at 0.0000 0.0000 0.0000; neighbours 4 Fe at 2.46 Å, 8 Al at 2.62–2.95 Å
Al ×4 at 0.3323 0.0071 0.0000; neighbours 2 Fe at 2.53 Å, 5 Al at 2.66–2.92 Å, 2 La at 3.23 Å
Al ×2 at 0.0000 0.5000 0.5000; neighbours 2 Fe at 2.34 Å, 8 Al at 2.79–2.92 Å, 2 La at 3.30 Å
Al ×4 at 0.0273 0.3683 0.0000; neighbours 2 Fe at 2.59 Å, 7 Al at 2.66–2.89 Å, 2 La at 3.18 Å
Al ×4 at 0.1576 0.1197 0.0000; neighbours 2 Fe at 2.57 Å, 5 Al at 2.62–2.84 Å, 2 La at 3.17 Å
Al ×4 at 0.0939 0.2467 0.5000; neighbours 2 Fe at 2.35 Å, 8 Al at 2.80–2.94 Å, 2 La at 3.21–3.34 Å
Al ×4 at 0.2353 0.3298 0.0000; neighbours 2 Fe at 2.52 Å, 7 Al at 2.66–2.99 Å, 2 La at 3.22 Å
Al ×4 at 0.4532 0.3214 0.0000; neighbours 2 Fe at 2.59 Å, 6 Al at 2.64–2.89 Å, 2 La at 3.19 Å
Al ×4 at 0.3371 0.4544 0.5000; neighbours 3 Fe at 2.46–2.56 Å, 4 Al at 2.95–2.99 Å, 2 La at 3.93–3.95 Å
Fe ×4 at 0.1500 0.4025 0.5000; neighbours 9 Al at 2.34–2.59 Å, 3 La at 3.97–4.07 Å
Fe ×4 at 0.0349 0.0917 0.5000; neighbours 9 Al at 2.35–2.59 Å, 1 Fe at 2.78 Å, 2 La at 4.03–4.08 Å
Volume 182.3 Å³ per formula unit, formation energy −0.393 eV/atom

---

Li2CrVH2P2O10
Space group P-1 (No. 2), 36 atoms in the conventional cell
Cell: a = 5.081 Å, b = 7.232 Å, c = 10.401 Å, α = 104.09 °, β = 97.13 °, γ = 109.27 °
Li ×2 at 0.5500 0.6255 0.8030; neighbours 5 O at 1.97–2.13 Å
Li ×2 at 0.9512 0.8704 0.6957; neighbours 5 O at 1.95–2.10 Å
V ×1 at 0.0000 0.0000 0.0000; neighbours 6 O at 1.97–2.02 Å
V ×1 at 0.5000 0.0000 0.5000; neighbours 6 O at 1.97–2.03 Å
Cr ×1 at 0.0000 0.5000 0.0000; neighbours 6 O at 1.98 Å
Cr ×1 at 0.5000 0.5000 0.5000; neighbours 6 O at 1.95–2.00 Å
P ×2 at 0.4979 0.0504 0.8189; neighbours 4 O at 1.52–1.55 Å
P ×2 at 0.0060 0.4522 0.6815; neighbours 4 O at 1.53–1.55 Å
H ×2 at 0.3268 0.3168 0.9666; neighbours 1 O at 0.98 Å
H ×2 at 0.1739 0.1912 0.5333; neighbours 1 O at 0.98 Å
O ×2 at 0.8164 0.6975 0.9781; neighbours 1 H at 0.98 Å, 1 Li at 1.97 Å, 1 Cr at 1.99 Å, 1 V at 2.02 Å
O ×2 at 0.6312 0.2802 0.8938; neighbours 1 P at 1.52 Å, 1 Cr at 1.98 Å
O ×2 at 0.1424 0.4973 0.8315; neighbours 1 P at 1.53 Å, 1 Cr at 1.98 Å, 1 Li at 2.06 Å
O ×2 at 0.2472 0.9447 0.8767; neighbours 1 P at 1.53 Å, 1 V at 1.97 Å, 1 Li at 2.09 Å
O ×2 at 0.7185 0.9469 0.8292; neighbours 1 P at 1.55 Å, 1 V at 2.01 Å, 2 Li at 2.02–2.13 Å
O ×2 at 0.7823 0.5527 0.6699; neighbours 1 P at 1.55 Å, 1 Cr at 2.00 Å, 2 Li at 2.01–2.10 Å
O ×2 at 0.2567 0.5570 0.6227; neighbours 1 P at 1.53 Å, 1 Cr at 1.95 Å, 1 Li at 2.09 Å
O ×2 at 0.3610 0.0087 0.6694; neighbours 1 P at 1.54 Å, 1 V at 1.97 Å, 1 Li at 2.08 Å
O ×2 at 0.8741 0.2217 0.6073; neighbours 1 P at 1.53 Å, 1 V at 2.00 Å
O ×2 at 0.3148 0.2033 0.4768; neighbours 1 H at 0.98 Å, 1 Li at 1.95 Å, 1 Cr at 1.98 Å, 1 V at 2.03 Å
Volume 170.5 Å³ per formula unit, formation energy −2.386 eV/atom

---

Ho2RuAl
Space group Fm-3m (No. 225), 16 atoms in the conventional cell
Cell: a = 6.912 Å
Ho ×8 at 0.2500 0.2500 0.7500; neighbours 4 Ru at 2.99 Å, 4 Al at 2.99 Å, 6 Ho at 3.46 Å
Al ×4 at 0.0000 0.0000 0.0000; neighbours 8 Ho at 2.99 Å
Ru ×4 at 0.0000 0.0000 0.5000; neighbours 8 Ho at 2.99 Å
Volume 82.6 Å³ per formula unit, formation energy −0.391 eV/atom